Crystal structures (computed, machine-learned potential, ±0.07 eV per atom)

### InTa2Re2Se8
Space group P3m1 (No. 156), 13 atoms in the conventional cell
Cell: a = 3.404 Å, c = 27.087 Å
Ta ×1 at 0.3333 0.6667 0.4122; neighbours 6 Se at 2.57–2.59 Å
Ta ×1 at 0.3333 0.6667 0.8619; neighbours 6 Se at 2.58 Å
In ×1 at 0.3333 0.6667 0.2571; neighbours 6 Se at 3.19–3.61 Å
Re ×1 at 0.3333 0.6667 0.0872; neighbours 6 Se at 2.51 Å
Re ×1 at 0.3333 0.6667 0.6365; neighbours 6 Se at 2.51 Å
Se ×1 at 0.0000 0.0000 0.3499; neighbours 3 Ta at 2.59 Å, 3 In at 3.19 Å
Se ×1 at 0.0000 0.0000 0.8002; neighbours 3 Ta at 2.58 Å
Se ×1 at 0.6667 0.3333 0.1454; neighbours 3 Re at 2.52 Å, 3 In at 3.61 Å
Se ×1 at 0.6667 0.3333 0.6942; neighbours 3 Re at 2.51 Å
Se ×1 at 0.6667 0.3333 0.0296; neighbours 3 Re at 2.51 Å
Se ×1 at 0.6667 0.3333 0.5788; neighbours 3 Re at 2.51 Å
Se ×1 at 0.0000 0.0000 0.4735; neighbours 3 Ta at 2.57 Å
Se ×1 at 0.0000 0.0000 0.9236; neighbours 3 Ta at 2.58 Å
Volume 271.9 Å³ per formula unit, formation energy -6.63 eV per formula unit

### KBaPrWO6
Space group F-43m (No. 216), 40 atoms in the conventional cell
Cell: a = 8.473 Å
K ×4 at 0.5000 0.5000 0.0000; neighbours 12 O at 3.00 Å
Ba ×4 at 0.0000 0.5000 0.0000; neighbours 12 O at 3.00 Å
Pr ×4 at 0.2500 0.7500 0.7500; neighbours 6 O at 2.32 Å
W ×4 at 0.7500 0.7500 0.7500; neighbours 6 O at 1.92 Å
O ×24 at 0.5234 0.2500 0.2500; neighbours 1 W at 1.92 Å, 1 Pr at 2.32 Å, 2 Ba at 3.00 Å, 2 K at 3.00 Å
Volume 152.1 Å³ per formula unit, formation energy -29.08 eV per formula unit

### Li4Co2MnO7
Space group Cm (No. 8), 56 atoms in the conventional cell
Cell: a = 18.983 Å, b = 2.826 Å, c = 9.468 Å, β = 114.98 °
Li ×2 at 0.6458 0.0000 0.0710; neighbours 6 O at 1.96–2.17 Å
Li ×2 at 0.9291 0.0000 0.2270; neighbours 6 O at 1.93–2.19 Å
Li ×2 at 0.7196 0.5000 0.3646; neighbours 6 O at 1.94–2.16 Å
Li ×2 at 0.9938 0.5000 0.5022; neighbours 6 O at 1.97–2.22 Å
Li ×2 at 0.7806 0.0000 0.6334; neighbours 6 O at 1.96–2.35 Å
Li ×2 at 0.5702 0.5000 0.7765; neighbours 6 O at 1.93–2.20 Å
Li ×2 at 0.8562 0.5000 0.9207; neighbours 6 O at 2.01–2.20 Å
Li ×2 at 0.8576 0.0000 0.4225; neighbours 6 O at 2.02–2.12 Å
Mn ×2 at 0.5025 0.5000 0.0043; neighbours 6 O at 1.84–1.94 Å
Mn ×2 at 0.7884 0.5000 0.1466; neighbours 6 O at 1.78–2.00 Å
Co ×2 at 0.5730 0.0000 0.2911; neighbours 6 O at 1.89–1.94 Å
Co ×2 at 0.6426 0.5000 0.5727; neighbours 6 O at 1.91 Å
Co ×2 at 0.9170 0.5000 0.6861; neighbours 6 O at 1.76–2.38 Å
Co ×2 at 0.7136 0.0000 0.8553; neighbours 6 O at 1.90–1.93 Å
O ×2 at 0.5360 0.0000 0.9147; neighbours 2 Mn at 1.89 Å, 3 Li at 1.98–2.20 Å, 1 Co at 2.38 Å
O ×2 at 0.8131 0.0000 0.0336; neighbours 1 Co at 1.93 Å, 2 Mn at 1.95 Å, 3 Li at 2.13–2.19 Å
O ×2 at 0.6014 0.5000 0.1866; neighbours 2 Co at 1.93 Å, 1 Mn at 1.94 Å, 3 Li at 2.16 Å
O ×2 at 0.8840 0.5000 0.3005; neighbours 1 Mn at 1.78 Å, 5 Li at 1.93–2.15 Å
O ×2 at 0.6694 0.0000 0.4672; neighbours 3 Co at 1.89–1.92 Å, 3 Li at 2.03–2.15 Å
O ×2 at 0.9657 0.0000 0.6147; neighbours 4 Li at 1.93–2.09 Å, 2 Co at 1.96 Å
O ×2 at 0.7411 0.5000 0.7519; neighbours 3 Co at 1.91 Å, 3 Li at 2.09–2.13 Å
O ×2 at 0.7525 0.0000 0.2333; neighbours 2 Mn at 1.90 Å, 4 Li at 1.96–2.14 Å
O ×2 at 0.5448 0.5000 0.3927; neighbours 3 Co at 1.91 Å, 3 Li at 2.09–2.20 Å
O ×2 at 0.8203 0.5000 0.5432; neighbours 1 Co at 1.76 Å, 5 Li at 1.94–2.12 Å
O ×2 at 0.6165 0.0000 0.6783; neighbours 3 Co at 1.90–1.91 Å, 3 Li at 2.08–2.22 Å
O ×2 at 0.9052 0.0000 0.8405; neighbours 1 Mn at 1.84 Å, 3 Li at 2.01–2.35 Å, 2 Co at 2.11 Å
O ×2 at 0.6858 0.5000 0.9595; neighbours 2 Co at 1.92 Å, 1 Mn at 2.00 Å, 3 Li at 2.09–2.15 Å
O ×2 at 0.9742 0.5000 0.1093; neighbours 2 Mn at 1.93 Å, 1 Co at 1.94 Å, 3 Li at 2.19 Å
Volume 115.1 Å³ per formula unit, formation energy -26.57 eV per formula unit

### Pm3Pa
Space group I4/mmm (No. 139), 8 atoms in the conventional cell
Cell: a = 4.901 Å, c = 9.872 Å
Pm ×4 at 0.0000 0.5000 0.2500; neighbours 14 Pm at 3.47–4.94 Å, 4 Pa at 3.48 Å
Pm ×2 at 0.5000 0.5000 0.0000; neighbours 6 Pa at 3.47–4.94 Å, 12 Pm at 3.48–4.90 Å
Pa ×2 at 0.0000 0.0000 0.0000; neighbours 14 Pm at 3.47–4.94 Å, 4 Pa at 4.90 Å
Volume 118.6 Å³ per formula unit, formation energy 0.66 eV per formula unit

### Li4Co2MnO7
Space group P-1 (No. 2), 28 atoms in the conventional cell
Cell: a = 2.807 Å, b = 5.020 Å, c = 16.418 Å, α = 93.62 °, β = 94.80 °, γ = 90.05 °
Li ×2 at 0.7126 0.5847 0.4237; neighbours 6 O at 2.04–2.21 Å
Li ×2 at 0.1409 0.7384 0.2797; neighbours 6 O at 2.01–2.11 Å
Li ×2 at 0.5604 0.8655 0.1381; neighbours 6 O at 1.96–2.19 Å
Li ×1 at 0.0000 0.0000 0.0000; neighbours 6 O at 2.11–2.21 Å
Li ×1 at 0.5000 0.5000 0.0000; neighbours 6 O at 2.02–2.04 Å
Mn ×2 at 0.2133 0.0987 0.4252; neighbours 6 O at 1.92–2.23 Å, 2 Mn at 2.81 Å
Co ×2 at 0.6431 0.2461 0.2814; neighbours 6 O at 1.88–1.97 Å
Co ×2 at 0.0760 0.3718 0.1376; neighbours 6 O at 1.78–1.97 Å
O ×2 at 0.7475 0.2434 0.4945; neighbours 3 Mn at 1.92–2.23 Å, 3 Li at 2.09–2.13 Å
O ×2 at 0.1752 0.4154 0.3458; neighbours 2 Co at 1.92 Å, 3 Li at 2.01–2.05 Å, 1 Mn at 2.12 Å
O ×2 at 0.6114 0.5190 0.2076; neighbours 3 Co at 1.88–1.93 Å, 3 Li at 2.09–2.14 Å
O ×2 at 0.0339 0.6578 0.0787; neighbours 1 Co at 1.78 Å, 5 Li at 1.96–2.21 Å
O ×2 at 0.4640 0.7988 0.9217; neighbours 2 Co at 1.86–1.90 Å, 4 Li at 2.00–2.12 Å
O ×2 at 0.3214 0.0500 0.6448; neighbours 2 Mn at 1.93 Å, 1 Co at 1.97 Å, 3 Li at 2.11–2.21 Å
O ×2 at 0.8889 0.9108 0.7839; neighbours 3 Co at 1.90–1.97 Å, 3 Li at 2.10–2.19 Å
Volume 115.1 Å³ per formula unit, formation energy -25.74 eV per formula unit

### HoSb2O6
Space group P1 (No. 1), 18 atoms in the conventional cell
Cell: a = 5.515 Å, b = 5.863 Å, c = 7.596 Å, α = 89.06 °, β = 88.09 °, γ = 82.26 °
Ho ×1 at 0.8962 0.3597 0.0089; neighbours 6 O at 2.19–2.42 Å
Ho ×1 at 0.5437 0.6360 0.4977; neighbours 8 O at 2.30–2.43 Å
Sb ×1 at 0.9977 0.7743 0.7525; neighbours 6 O at 1.95–2.09 Å
Sb ×1 at 0.0339 0.7743 0.2553; neighbours 6 O at 1.88–2.05 Å
Sb ×1 at 0.4710 0.1985 0.2457; neighbours 4 O at 1.96–2.27 Å
Sb ×1 at 0.4308 0.1888 0.7372; neighbours 5 O at 1.90–2.00 Å
O ×1 at 0.8957 0.8057 0.5086; neighbours 2 Sb at 1.95–2.05 Å, 1 Ho at 2.30 Å
O ×1 at 0.7640 0.0723 0.8220; neighbours 2 Sb at 2.00–2.09 Å, 1 Ho at 2.42 Å
O ×1 at 0.8765 0.0720 0.2030; neighbours 2 Sb at 1.88–2.27 Å, 1 Ho at 2.23 Å
O ×1 at 0.7428 0.5750 0.7780; neighbours 1 Sb at 1.95 Å, 2 Ho at 2.26–2.43 Å
O ×1 at 0.7651 0.5900 0.2358; neighbours 1 Sb at 1.96 Å, 2 Ho at 2.25–2.30 Å
O ×1 at 0.5749 0.2348 0.5045; neighbours 2 Sb at 1.94–2.09 Å, 1 Ho at 2.34 Å
O ×1 at 0.2699 0.1887 0.9616; neighbours 1 Sb at 1.90 Å, 1 Ho at 2.19 Å
O ×1 at 0.3344 0.9169 0.3153; neighbours 2 Sb at 1.96–2.02 Å, 1 Ho at 2.34 Å
O ×1 at 0.2887 0.9223 0.6719; neighbours 2 Sb at 1.92–2.00 Å, 1 Ho at 2.42 Å
O ×1 at 0.2512 0.4934 0.6873; neighbours 2 Sb at 1.96–2.07 Å, 1 Ho at 2.35 Å
O ×1 at 0.2458 0.4986 0.3201; neighbours 2 Sb at 1.93–2.09 Å, 1 Ho at 2.39 Å
O ×1 at 0.0937 0.6986 0.9945; neighbours 2 Sb at 1.96–2.04 Å, 1 Ho at 2.39 Å
Volume 121.6 Å³ per formula unit, formation energy -19.07 eV per formula unit

### K3AuO
Space group Pm-3m (No. 221), 5 atoms in the conventional cell
Cell: a = 5.208 Å
K ×3 at 0.5000 0.0000 0.0000; neighbours 2 O at 2.60 Å, 4 Au at 3.68 Å, 8 K at 3.68 Å
Au ×1 at 0.5000 0.5000 0.5000; neighbours 12 K at 3.68 Å
O ×1 at 0.0000 0.0000 0.0000; neighbours 6 K at 2.60 Å
Volume 141.3 Å³ per formula unit, formation energy -3.85 eV per formula unit

### CaMn2O4
Space group P2_1/m (No. 11), 14 atoms in the conventional cell
Cell: a = 3.108 Å, b = 9.668 Å, c = 5.054 Å, β = 101.04 °
Ca ×2 at 0.9360 0.7500 0.2936; neighbours 8 O at 2.23–2.62 Å
Mn ×4 at 0.3591 0.0678 0.2272; neighbours 6 O at 1.90–2.33 Å
O ×4 at 0.6843 0.3926 0.9473; neighbours 3 Mn at 1.90–2.33 Å, 2 Ca at 2.31–2.49 Å
O ×2 at 0.4286 0.2500 0.3675; neighbours 2 Mn at 1.90 Å, 2 Ca at 2.23–2.35 Å
O ×2 at 0.0000 0.0000 0.5000; neighbours 4 Mn at 2.04–2.29 Å, 2 Ca at 2.62 Å
Volume 74.5 Å³ per formula unit, formation energy -17.20 eV per formula unit